Relaxed crystal structures (calculated, ±0.05 eV per atom)

### NdNiIn
Space group Amm2 (No. 38), 6 atoms in the conventional cell
Cell: a = 3.872 Å, b = 4.038 Å, c = 8.562 Å
Nd ×2 at 0.5000 0.0000 0.6395; neighbours 6 Ni at 2.96–3.84 Å, 6 In at 3.25 Å, 8 Nd at 3.87–4.73 Å
In ×2 at 0.0000 0.5000 0.8336; neighbours 3 Ni at 2.61–2.63 Å, 6 Nd at 3.25 Å
Ni ×2 at 0.0000 0.5000 0.5268; neighbours 3 In at 2.61–2.63 Å, 6 Nd at 2.96–3.84 Å
Volume 66.9 Å³ per formula unit, formation energy -1.38 eV per formula unit

### Nd11Pd4In9
Space group Cmmm (No. 65), 48 atoms in the conventional cell
Cell: a = 14.744 Å, b = 22.113 Å, c = 3.745 Å
Nd ×4 at 0.8088 0.0000 0.5000; neighbours 4 Pd at 2.98 Å, 6 In at 3.38 Å, 7 Nd at 3.75–4.55 Å
Nd ×8 at 0.7395 0.8266 0.5000; neighbours 2 Pd at 2.92 Å, 6 In at 3.24–3.42 Å, 6 Nd at 3.40–3.97 Å
Nd ×4 at 0.0000 0.1274 0.5000; neighbours 4 Pd at 2.99 Å, 6 In at 3.38 Å, 7 Nd at 3.75–4.70 Å
Nd ×4 at 0.0000 0.3398 0.5000; neighbours 8 In at 3.34–3.50 Å, 6 Nd at 3.54–4.70 Å
Nd ×2 at 0.5000 0.0000 0.5000; neighbours 8 In at 3.27 Å, 6 Nd at 3.54–4.55 Å
In ×8 at 0.3517 0.0701 0.0000; neighbours 1 Pd at 3.01 Å, 1 In at 3.10 Å, 8 Nd at 3.24–3.50 Å
In ×8 at 0.8978 0.2350 0.0000; neighbours 1 In at 3.01 Å, 1 Pd at 3.04 Å, 8 Nd at 3.29–3.42 Å
In ×2 at 0.0000 0.0000 0.0000; neighbours 4 Pd at 3.19 Å, 8 Nd at 3.38 Å
Pd ×8 at 0.1533 0.1018 0.0000; neighbours 6 Nd at 2.92–2.99 Å, 3 In at 3.01–3.19 Å
Volume 610.5 Å³ per formula unit, formation energy -18.55 eV per formula unit

### Nd4Pd10In21
Space group C2/m (No. 12), 70 atoms in the conventional cell
Cell: a = 22.860 Å, b = 4.463 Å, c = 17.017 Å, β = 124.57 °
Nd ×4 at 0.2295 0.0000 0.8260; neighbours 11 In at 3.14–3.84 Å, 7 Pd at 3.34–4.01 Å, 2 Nd at 4.46 Å
Nd ×4 at 0.3784 0.5000 0.6679; neighbours 11 In at 3.14–3.82 Å, 7 Pd at 3.27–4.05 Å, 2 Nd at 4.46 Å
In ×2 at 0.0000 0.5000 0.5000; neighbours 4 Pd at 2.77 Å, 8 In at 2.91–3.18 Å
In ×4 at 0.1161 0.0000 0.5519; neighbours 3 Pd at 2.63–2.81 Å, 10 In at 3.18–3.47 Å, 2 Nd at 3.82–3.84 Å
In ×4 at 0.4572 0.0000 0.6316; neighbours 3 Pd at 2.70–2.85 Å, 7 In at 2.91–3.41 Å, 2 Nd at 3.14 Å
In ×4 at 0.5645 0.5000 0.7973; neighbours 5 Pd at 2.76–2.84 Å, 6 In at 3.11–3.33 Å, 2 Nd at 3.51 Å
In ×4 at 0.3704 0.0000 0.8023; neighbours 4 Pd at 2.75–2.78 Å, 5 In at 3.08–3.20 Å, 3 Nd at 3.27–3.47 Å
In ×4 at 0.4904 0.5000 0.9074; neighbours 4 Pd at 2.78–3.13 Å, 6 In at 2.93–3.18 Å, 1 Nd at 3.36 Å
In ×4 at 0.2486 0.5000 0.7058; neighbours 3 Pd at 2.73–2.76 Å, 6 In at 3.01–3.47 Å, 3 Nd at 3.22–3.37 Å
In ×4 at 0.1163 0.5000 0.7050; neighbours 3 Pd at 2.72–2.85 Å, 7 In at 2.95–3.43 Å, 2 Nd at 3.14 Å
In ×4 at 0.6013 0.0000 0.9980; neighbours 4 Pd at 2.67–2.73 Å, 5 In at 3.06–3.14 Å, 1 Nd at 3.28 Å
In ×4 at 0.7009 0.5000 0.0045; neighbours 4 Pd at 2.74–2.83 Å, 5 In at 3.11–3.23 Å, 3 Nd at 3.26–3.45 Å
In ×4 at 0.2010 0.5000 0.5006; neighbours 3 Pd at 2.75 Å, 6 In at 2.99–3.38 Å, 3 Nd at 3.26–3.38 Å
Pd ×4 at 0.2513 0.0000 0.6158; neighbours 7 In at 2.63–2.77 Å, 4 Nd at 3.36–3.98 Å
Pd ×4 at 0.5246 0.5000 0.6108; neighbours 9 In at 2.76–2.85 Å, 1 Pd at 3.27 Å, 2 Nd at 3.98 Å
Pd ×4 at 0.6536 0.0000 0.8880; neighbours 7 In at 2.72–2.82 Å, 1 Pd at 3.09 Å, 3 Nd at 3.34–4.01 Å
Pd ×4 at 0.3633 0.5000 0.8938; neighbours 8 In at 2.71–3.13 Å, 3 Nd at 3.41–4.05 Å
Pd ×4 at 0.4949 0.0000 0.8132; neighbours 7 In at 2.67–2.84 Å, 1 Pd at 3.09 Å, 2 Nd at 3.27 Å
Volume 714.8 Å³ per formula unit, formation energy -24.22 eV per formula unit

### NdPd2In
Space group Fm-3m (No. 225), 16 atoms in the conventional cell
Cell: a = 6.801 Å
Nd ×4 at 0.0000 0.0000 0.0000; neighbours 8 Pd at 2.94 Å, 6 In at 3.40 Å, 12 Nd at 4.81 Å
In ×4 at 0.5000 0.5000 0.5000; neighbours 8 Pd at 2.94 Å, 6 Nd at 3.40 Å
Pd ×8 at 0.2500 0.2500 0.2500; neighbours 4 In at 2.94 Å, 4 Nd at 2.94 Å, 6 Pd at 3.40 Å
Volume 78.6 Å³ per formula unit, formation energy -3.33 eV per formula unit
Same arrangement of atoms: NdYIr2, ZrNi2Zn